## Crystal structures (computed, ±0.7 kcal/mol per atom)

### Li2FeP2O7
Space group P2_12_12_1 (No. 19), 48 atoms in the conventional cell
Cell: a = 7.198 Å, b = 7.526 Å, c = 10.643 Å
Li ×4 at 0.0591 0.6596 0.0624; neighbours 4 O at 1.86–2.16 Å
Li ×4 at 0.1645 0.6758 0.5716; neighbours 4 O at 1.87–2.02 Å
Fe ×4 at 0.7023 0.0511 0.2154; neighbours 6 O at 2.02–2.60 Å
P ×4 at 0.9085 0.3688 0.1868; neighbours 4 O at 1.49–1.62 Å
P ×4 at 0.8858 0.3508 0.6709; neighbours 4 O at 1.51–1.61 Å
O ×4 at 0.8081 0.5508 0.1425; neighbours 2 P at 1.61 Å, 1 Li at 2.16 Å
O ×4 at 0.9193 0.3417 0.8109; neighbours 1 P at 1.51 Å, 1 Li at 1.87 Å, 1 Fe at 2.21 Å
O ×4 at 0.8609 0.3244 0.3194; neighbours 1 P at 1.49 Å, 1 Li at 1.86 Å, 1 Fe at 2.60 Å
O ×4 at 0.8382 0.2205 0.1010; neighbours 1 P at 1.53 Å, 1 Li at 1.87 Å, 1 Fe at 2.02 Å
O ×4 at 0.8590 0.1716 0.6079; neighbours 1 P at 1.52 Å, 1 Li at 1.91 Å, 1 Fe at 2.08 Å
O ×4 at 0.9552 0.9578 0.8844; neighbours 1 P at 1.52 Å, 1 Li at 1.91 Å, 1 Fe at 2.13 Å
O ×4 at 0.8916 0.9209 0.3411; neighbours 1 P at 1.52 Å, 2 Li at 2.02–2.10 Å, 1 Fe at 2.15 Å
Volume 144.1 Å³ per formula unit, formation energy -667 kcal/mol

### Ti3PO2
Space group P-3m1 (No. 164), 6 atoms in the conventional cell
Cell: a = 3.166 Å, c = 7.916 Å
Ti ×2 at 0.3333 0.6667 0.7078; neighbours 3 O at 2.18 Å, 3 P at 2.46 Å
Ti ×1 at 0.0000 0.0000 0.0000; neighbours 6 O at 2.14 Å
P ×1 at 0.0000 0.0000 0.5000; neighbours 6 Ti at 2.46 Å
O ×2 at 0.3333 0.6667 0.1415; neighbours 6 Ti at 2.14–2.18 Å
Volume 68.7 Å³ per formula unit, formation energy -271 kcal/mol
Same arrangement of atoms: Zr3PO2

### ZnTiO3
Space group R-3 (No. 148), 30 atoms in the conventional cell
Cell: a = 5.060 Å, c = 13.854 Å
Ti ×6 at 0.6667 0.3333 0.4796; neighbours 6 O at 1.87–2.07 Å
Zn ×6 at 0.0000 0.0000 0.3610; neighbours 6 O at 2.02–2.23 Å
O ×18 at 0.0166 0.3719 0.4211; neighbours 2 Ti at 1.87–2.07 Å, 2 Zn at 2.02–2.23 Å
Volume 51.2 Å³ per formula unit, formation energy -312 kcal/mol
Same arrangement of atoms: LiMnF3, ZnZrO3, CaZrO3, CdTiO3

## Crystal structures (±0.05 eV/atom)

CsV2SbO8
Space group P2_1/c (No. 14), 48 atoms in the conventional cell
Cell: a = 5.612 Å, b = 16.055 Å, c = 10.030 Å, β = 123.50 °
Cs ×4 at 0.2303 0.7131 0.9951
V ×4 at 0.7026 0.6111 0.4597
V ×4 at 0.5859 0.5758 0.8598
Sb ×4 at 0.0183 0.5516 0.2586
O ×4 at 0.7827 0.5119 0.5403
O ×4 at 0.8186 0.6202 0.3280
O ×4 at 0.3300 0.6331 0.3558
O ×4 at 0.8603 0.6817 0.5944
O ×4 at 0.7645 0.5042 0.8180
O ×4 at 0.2713 0.5361 0.8357
O ×4 at 0.8144 0.6139 0.0575
O ×4 at 0.5133 0.6576 0.7515
Volume 188.4 Å³ per formula unit, formation energy -2.193 eV/atom

Rb4CO4
Space group P-43m (No. 215), 9 atoms in the conventional cell
Cell: a = 5.533 Å
Rb ×4 at 0.2844 0.2844 0.2844
C ×1 at 0.0000 0.0000 0.0000
O ×4 at 0.8504 0.8504 0.8504
Volume 169.4 Å³ per formula unit, formation energy -1.416 eV/atom
Same arrangement of atoms: K4CO4, Cs4CO4

Mg4La23Ni7
Space group P6_3mc (No. 186), 68 atoms in the conventional cell
Cell: a = 10.126 Å, c = 22.855 Å
La ×6 at 0.4576 0.9151 0.8565
La ×6 at 0.9204 0.4602 0.0866
La ×6 at 0.8725 0.7450 0.6333
La ×6 at 0.2060 0.7940 0.7206
La ×2 at 0.0000 0.0000 0.9974
La ×6 at 0.7893 0.5786 0.4922
La ×6 at 0.4097 0.2048 0.7821
La ×6 at 0.4141 0.2071 0.9482
La ×2 at 0.6667 0.3333 0.6438
Mg ×6 at 0.1047 0.8953 0.8626
Mg ×2 at 0.0000 0.0000 0.7506
Ni ×2 at 0.3333 0.6667 0.3633
Ni ×6 at 0.1428 0.8572 0.5625
Ni ×6 at 0.4786 0.9573 0.2106
Volume 1014.8 Å³ per formula unit, formation energy -0.158 eV/atom
Same arrangement of atoms: Pr23Ir7Cd4, Mg4Sm23Pt7, Pr23Ru7Cd4, Nd23Rh7Cd4

Al2W2O7
Space group P1 (No. 1), 22 atoms in the conventional cell
Cell: a = 5.837 Å, b = 7.201 Å, c = 7.385 Å, α = 61.78 °, β = 68.23 °, γ = 69.18 °
Al ×1 at 0.3724 0.5759 0.0613
Al ×1 at 0.6185 0.8988 0.9105
Al ×1 at 0.9952 0.4624 0.0127
Al ×1 at 0.4631 0.5841 0.6001
W ×1 at 0.9966 0.0982 0.5195
W ×1 at 0.0322 0.4511 0.4789
W ×1 at 0.6273 0.0277 0.3559
W ×1 at 0.9520 0.0462 0.0181
O ×1 at 0.3116 0.5168 0.8730
O ×1 at 0.6869 0.6137 0.9917
O ×1 at 0.0226 0.5881 0.1846
O ×1 at 0.3104 0.9027 0.4932
O ×1 at 0.9571 0.1937 0.2286
O ×1 at 0.6117 0.0028 0.0990
O ×1 at 0.2835 0.5547 0.4762
O ×1 at 0.7368 0.6992 0.5023
O ×1 at 0.6589 0.0136 0.6186
O ×1 at 0.7268 0.3359 0.6045
O ×1 at 0.2932 0.8731 0.0116
O ×1 at 0.9947 0.3269 0.8424
O ×1 at 0.3995 0.3075 0.2893
O ×1 at 0.9488 0.9269 0.8281
Volume 123.9 Å³ per formula unit, formation energy -2.452 eV/atom

Na4MgGaP3O12
Space group R3c (No. 161), 126 atoms in the conventional cell
Cell: a = 8.801 Å, c = 21.001 Å
Na ×18 at 0.9715 0.6717 0.9145
Na ×6 at 0.6667 0.3333 0.8313
Mg ×6 at 0.6667 0.3333 0.6868
Ga ×6 at 0.6667 0.3333 0.9813
P ×18 at 0.6256 0.6601 0.9178
O ×18 at 0.8679 0.3375 0.6435
O ×18 at 0.4589 0.3073 0.0243
O ×18 at 0.6804 0.1554 0.7491
O ×18 at 0.6435 0.4934 0.9176
Volume 234.8 Å³ per formula unit, formation energy -2.624 eV/atom
Same arrangement of atoms: Na4AlNbSi3O12, Na4AlTaSi3O12, Na4NiFeP3O12, Na4MgAlP3O12

Sr2CoYO6
Space group I4/mmm (No. 139), 20 atoms in the conventional cell
Cell: a = 5.704 Å, c = 7.880 Å
Sr ×4 at 0.0000 0.5000 0.7500
Y ×2 at 0.0000 0.0000 0.5000
Co ×2 at 0.5000 0.5000 0.5000
O ×4 at 0.5000 0.5000 0.2761
O ×8 at 0.7668 0.7668 0.0000
Volume 128.2 Å³ per formula unit, formation energy -2.513 eV/atom
Same arrangement of atoms: RbK2TiF6, Cs2KMnF6, Cs2KRuF6, K2LiNiF6